## Crystal structures of BaMgCuYTiO5 (calculated, ±1.5 kcal/mol)

1) Imm2, 132.3 Å³ per formula unit, energy above the lowest 0.0 kcal/mol; a = 3.338 Å, b = 4.104 Å, c = 19.319 Å
   Ba: 8 O at 2.68–2.93 Å
   Y: 6 O at 2.15–2.43 Å
   Mg: 6 O at 2.06–2.20 Å
   Ti: 5 O at 1.83–2.38 Å
   Cu: 2 O at 2.06 Å
   O: 0 to 2 Ti at 1.83–2.38 Å, 0 to 2 Mg at 2.06–2.20 Å, 0 to 4 Ba at 2.68–2.93 Å, 0 to 2 Y at 2.15–2.43 Å, 0 to 2 Cu at 2.06 Å

2) Pm, 149.2 Å³ per formula unit, energy above the lowest 34.8 kcal/mol; a = 4.088 Å, b = 3.830 Å, c = 9.574 Å, β = 95.4 °
   Ba: 4 O at 2.53–3.05 Å
   Y: 7 O at 2.22–2.49 Å
   Mg: 3 O at 2.00–2.06 Å
   Ti: 6 O at 1.89–2.12 Å
   Cu: 3 O at 1.95–2.16 Å
   O: 0 to 2 Ti at 1.89–2.12 Å, 0 to 2 Y at 2.22–2.49 Å, 0 to 2 Mg at 2.00–2.06 Å, 0 to 2 Cu at 1.95–2.16 Å, 0 to 2 Ba at 2.53–3.05 Å


## Crystal structures of BaMgFe2S4 (±5 kJ/mol)

1) I4/m, 179.5 Å³ per formula unit, energy above the lowest 104.0 kJ/mol; a = 7.387 Å, c = 6.578 Å
   Ba (0.000, 0.000, 0.000): 12 S at 3.07–4.11 Å
   Mg (0.500, 0.500, 0.000): 4 S at 2.46 Å
   Fe (0.500, 0.000, 0.750): 4 S at 2.40 Å
   S (0.195, 0.366, 0.000): 2 Fe at 2.40 Å, 1 Mg at 2.46 Å, 3 Ba at 3.07–4.11 Å
2) Cm, 189.4 Å³ per formula unit, energy above the lowest 0.0 kJ/mol; a = 12.461 Å, b = 5.193 Å, c = 6.715 Å, β = 119.3 °
   Ba (0.649, 0.500, 0.099): 9 S at 3.13–3.98 Å
   Mg (0.705, 0.000, 0.645): 4 S at 2.39–2.67 Å
   Fe (0.970, 0.247, 0.468): 4 S at 2.28–2.38 Å, 2 Fe at 2.57–2.62 Å
   S (0.562, 0.000, 0.800): 2 Fe at 2.34 Å, 1 Mg at 2.47 Å, 2 Ba at 3.13 Å
   S (0.805, 0.000, 0.418): 2 Fe at 2.31 Å, 1 Mg at 2.39 Å, 2 Ba at 3.32 Å
   S (0.651, 0.500, 0.569): 2 Fe at 2.38 Å, 2 Mg at 2.67 Å, 2 Ba at 3.15–3.56 Å
   S (0.925, 0.500, 0.159): 2 Fe at 2.28 Å, 3 Ba at 3.25–3.98 Å
3) C2, 183.0 Å³ per formula unit, energy above the lowest 2.0 kJ/mol; a = 9.433 Å, b = 7.997 Å, c = 6.411 Å, β = 130.8 °
   Ba (0.500, 0.454, 0.000): 8 S at 3.01–3.54 Å
   Mg (0.000, 0.163, 0.500): 4 S at 2.38–2.57 Å
   Fe (0.500, 0.017, 0.500): 4 S at 2.38–2.55 Å
   Fe (0.000, 0.474, 0.000): 4 S at 2.33–2.37 Å
   S (0.303, 0.124, 0.578): 2 Fe at 2.37 Å, 1 Mg at 2.57 Å, 2 Ba at 3.15–3.34 Å
   S (0.833, 0.322, 0.086): 2 Fe at 2.33–2.55 Å, 1 Mg at 2.38 Å, 2 Ba at 3.01–3.54 Å


## Crystal structures of BaMgMn4O8 (±7 meV/atom)

1) P-31m, 176.2 Å³ per formula unit, energy above the lowest 111 meV/atom; a = 5.352 Å, c = 7.101 Å
   Ba: 12 O at 2.83–3.09 Å
   Mg: 6 O at 2.10 Å
   Mn: 4 O at 1.85–1.89 Å
   O: 2 Mn at 1.85–1.89 Å, 0 to 1 Mg at 2.10 Å, 1 to 3 Ba at 2.83–3.09 Å

2) C2, 163.1 Å³ per formula unit, energy above the lowest 5 meV/atom; a = 14.223 Å, b = 3.202 Å, c = 9.752 Å, β = 132.7 °
   Ba: 10 O at 2.73–3.27 Å
   Mg: 6 O at 1.99–2.18 Å
   Mn: 5 to 6 O at 1.89–2.44 Å
   O: 2 to 3 Mn at 1.89–2.44 Å, 0 to 2 Ba at 2.73–3.27 Å, 0 to 2 Mg at 1.99–2.18 Å

3) P1, 161.1 Å³ per formula unit, energy above the lowest 0 meV/atom; a = 3.228 Å, b = 6.839 Å, c = 7.550 Å, α = 78.7 °, β = 89.0 °, γ = 80.3 °
   Ba: 9 O at 2.51–3.35 Å
   Mg: 5 O at 1.95–2.22 Å
   Mn: 5 to 6 O at 1.87–2.60 Å, 0 to 1 Mn at 2.73 Å
   O: 1 to 4 Mn at 1.87–2.60 Å, 0 to 2 Mg at 1.95–2.22 Å, 0 to 2 Ba at 2.51–3.35 Å